Relaxed crystal structure (computed, from a machine-learned potential, ±0.05 eV/atom)

### Nb2ReCu
Space group Fm-3m (No. 225), 16 atoms in the conventional cell
Cell: a = 6.312 Å
Nb ×8 at 0.2500 0.7500 0.2500; neighbours 4 Re at 2.73 Å, 4 Cu at 2.73 Å, 6 Nb at 3.16 Å
Cu ×4 at 0.5000 0.5000 0.0000; neighbours 8 Nb at 2.73 Å, 6 Re at 3.16 Å
Re ×4 at 0.5000 0.5000 0.5000; neighbours 8 Nb at 2.73 Å, 6 Cu at 3.16 Å
Volume 62.9 Å³ per formula unit, formation energy 0.012 eV/atom
Same arrangement of atoms: CaAg2Cd, MgTm2Tc, TiRu2Ge, LiHf2Os